Crystal structures (computed, from a machine-learned potential, ±0.03 eV per atom)

La9Mn10O30
Space group C2 (No. 5), 98 atoms in the conventional cell
Cell: a = 9.438 Å, b = 5.488 Å, c = 22.387 Å, β = 97.95 °
La ×4 at 0.4009 0.8522 0.2050; neighbours 12 O at 2.44–3.05 Å
La ×4 at 0.3001 0.8456 0.8975; neighbours 12 O at 2.42–3.07 Å
La ×4 at 0.1969 0.8512 0.5884; neighbours 12 O at 2.48–3.05 Å
La ×4 at 0.6012 0.3497 0.3051; neighbours 12 O at 2.47–3.03 Å
La ×2 at 0.5000 0.3548 0.0000; neighbours 12 O at 2.41–3.08 Å
Mn ×4 at 0.4513 0.8489 0.3545; neighbours 6 O at 1.90–2.00 Å
Mn ×4 at 0.3498 0.8508 0.0503; neighbours 6 O at 1.94–1.96 Å
Mn ×4 at 0.2496 0.8518 0.7476; neighbours 6 O at 1.93–1.99 Å
Mn ×4 at 0.5498 0.3475 0.1509; neighbours 6 O at 1.94–1.96 Å
Mn ×4 at 0.8494 0.8515 0.5483; neighbours 6 O at 1.91–1.98 Å
O ×4 at 0.5267 0.6053 0.9052; neighbours 2 Mn at 1.96 Å, 4 La at 2.50–2.97 Å
O ×4 at 0.4045 0.7990 0.7010; neighbours 2 Mn at 1.93–1.99 Å, 4 La at 2.47–3.03 Å
O ×4 at 0.2900 0.9035 0.3953; neighbours 2 Mn at 1.90–1.97 Å, 3 La at 2.48–3.05 Å
O ×4 at 0.1027 0.9079 0.8006; neighbours 2 Mn at 1.95–1.97 Å, 4 La at 2.44–3.05 Å
O ×4 at 0.4713 0.5659 0.6035; neighbours 2 Mn at 1.91–1.96 Å, 3 La at 2.50–3.01 Å
O ×4 at 0.3728 0.1105 0.2968; neighbours 2 Mn at 1.94–2.00 Å, 4 La at 2.51–3.04 Å
O ×4 at 0.2259 0.0962 0.0059; neighbours 2 Mn at 1.95 Å, 4 La at 2.50–2.97 Å
O ×4 at 0.1708 0.1219 0.6984; neighbours 2 Mn at 1.93–1.98 Å, 4 La at 2.50–2.96 Å
O ×4 at 0.4255 0.1068 0.1054; neighbours 2 Mn at 1.94–1.96 Å, 4 La at 2.49–2.97 Å
O ×4 at 0.3022 0.2861 0.9006; neighbours 2 Mn at 1.96 Å, 4 La at 2.42–3.07 Å
O ×4 at 0.2324 0.1165 0.5006; neighbours 2 Mn at 1.92 Å, 2 La at 2.50–2.54 Å
O ×4 at 0.5760 0.0915 0.3945; neighbours 2 Mn at 1.91–1.98 Å, 3 La at 2.49–3.01 Å
O ×4 at 0.1728 0.0896 0.1961; neighbours 2 Mn at 1.95–1.99 Å, 4 La at 2.50–2.97 Å
O ×2 at 0.5000 0.9154 0.0000; neighbours 2 Mn at 1.96 Å, 4 La at 2.41–3.08 Å
O ×4 at 0.3727 0.0847 0.7967; neighbours 2 Mn at 1.94–1.96 Å, 4 La at 2.49–2.97 Å
O ×2 at 0.5000 0.3125 0.5000; neighbours 2 Mn at 1.91 Å, 2 La at 2.53 Å
Volume 574.2 Å³ per formula unit, formation energy -140.81 eV per formula unit

---

LaMnO3
Space group C2/c (No. 15), 20 atoms in the conventional cell
Cell: a = 9.381 Å, b = 5.696 Å, c = 5.463 Å, β = 124.91 °
La ×4 at 0.0000 0.2408 0.2500; neighbours 12 O at 2.40–3.24 Å
Mn ×4 at 0.2500 0.2500 0.0000; neighbours 6 O at 1.90–2.13 Å
O ×8 at 0.2752 0.0577 0.3075; neighbours 2 Mn at 1.90–2.13 Å, 4 La at 2.40–3.14 Å
O ×4 at 0.0000 0.1898 0.7500; neighbours 2 Mn at 1.95 Å, 4 La at 2.45–3.24 Å
Volume 59.9 Å³ per formula unit, formation energy -14.97 eV per formula unit

---

La8Mn7O24
Space group P-1 (No. 2), 78 atoms in the conventional cell
Cell: a = 7.813 Å, b = 9.462 Å, c = 14.384 Å, α = 89.91 °, β = 74.52 °, γ = 65.69 °
La ×2 at 0.9330 0.6916 0.4352; neighbours 12 O at 2.43–3.17 Å
La ×2 at 0.1642 0.9354 0.6731; neighbours 12 O at 2.44–3.35 Å
La ×2 at 0.4172 0.6895 0.4345; neighbours 12 O at 2.40–3.25 Å
La ×2 at 0.4093 0.1939 0.9338; neighbours 12 O at 2.41–3.30 Å
La ×2 at 0.6951 0.9333 0.6735; neighbours 12 O at 2.41–3.23 Å
La ×2 at 0.8200 0.5722 0.8297; neighbours 12 O at 2.43–3.22 Å
La ×2 at 0.6941 0.4304 0.1763; neighbours 12 O at 2.40–3.19 Å
La ×2 at 0.9367 0.1906 0.9317; neighbours 12 O at 2.42–3.19 Å
Mn ×2 at 0.8736 0.3826 0.3748; neighbours 6 O at 1.83–2.06 Å
Mn ×1 at 0.5000 0.0000 0.5000; neighbours 6 O at 1.85–1.95 Å
Mn ×2 at 0.2501 0.2496 0.7480; neighbours 6 O at 1.82–1.97 Å
Mn ×2 at 0.3754 0.8759 0.8730; neighbours 6 O at 1.90–2.04 Å
Mn ×2 at 0.6209 0.6270 0.6277; neighbours 6 O at 1.94–1.98 Å
Mn ×2 at 0.7446 0.2533 0.7525; neighbours 6 O at 1.83–2.08 Å
Mn ×1 at 0.5000 0.5000 0.0000; neighbours 6 O at 1.85–1.93 Å
Mn ×2 at 0.8711 0.8834 0.8761; neighbours 6 O at 1.83–1.96 Å
O ×2 at 0.1020 0.7820 0.5542; neighbours 1 Mn at 1.83 Å, 4 La at 2.40–2.91 Å
O ×2 at 0.2476 0.0323 0.5042; neighbours 1 Mn at 1.85 Å, 4 La at 2.43–3.01 Å
O ×2 at 0.1283 0.3633 0.3940; neighbours 2 Mn at 1.94–2.02 Å, 4 La at 2.47–3.22 Å
O ×2 at 0.4882 0.1643 0.4163; neighbours 2 Mn at 1.95–1.98 Å, 4 La at 2.44–3.13 Å
O ×2 at 0.3958 0.1542 0.6127; neighbours 2 Mn at 1.94–1.97 Å, 4 La at 2.46–3.25 Å
O ×2 at 0.2903 0.4657 0.5069; neighbours 2 Mn at 1.95–1.98 Å, 4 La at 2.52–3.17 Å
O ×2 at 0.3681 0.0547 0.7938; neighbours 2 Mn at 1.90–2.03 Å, 4 La at 2.46–3.13 Å
O ×2 at 0.4638 0.2951 0.7541; neighbours 2 Mn at 1.91–2.06 Å, 4 La at 2.45–3.18 Å
O ×2 at 0.3716 0.6127 0.6477; neighbours 2 Mn at 1.95–2.01 Å, 4 La at 2.51–3.11 Å
O ×2 at 0.7305 0.4191 0.6688; neighbours 2 Mn at 1.96 Å, 4 La at 2.43–3.19 Å
O ×2 at 0.6422 0.4062 0.8675; neighbours 2 Mn at 1.93–1.95 Å, 4 La at 2.47–3.22 Å
O ×2 at 0.5344 0.7234 0.7625; neighbours 2 Mn at 1.90–1.96 Å, 4 La at 2.54–3.35 Å
O ×2 at 0.6121 0.3014 0.0473; neighbours 2 Mn at 1.93–2.01 Å, 4 La at 2.42–3.07 Å
O ×2 at 0.9590 0.7804 0.7464; neighbours 2 Mn at 1.92–2.06 Å, 4 La at 2.48–3.12 Å
O ×2 at 0.7137 0.5343 0.0067; neighbours 1 Mn at 1.85 Å, 4 La at 2.41–3.02 Å
O ×2 at 0.8451 0.1133 0.6428; neighbours 1 Mn at 1.83 Å, 4 La at 2.41–3.04 Å
O ×2 at 0.6239 0.8683 0.8980; neighbours 2 Mn at 1.94–2.04 Å, 4 La at 2.46–3.23 Å
O ×2 at 0.7568 0.0894 0.8374; neighbours 2 Mn at 1.93–1.96 Å, 4 La at 2.46–3.16 Å
O ×2 at 0.9697 0.6944 0.9221; neighbours 1 Mn at 1.83 Å, 4 La at 2.40–2.89 Å
O ×2 at 0.1190 0.8960 0.8512; neighbours 2 Mn at 1.93–2.04 Å, 4 La at 2.54–3.19 Å
O ×2 at 0.8831 0.6541 0.1283; neighbours 1 Mn at 1.82 Å, 4 La at 2.44–3.03 Å
O ×2 at 0.0332 0.2091 0.7430; neighbours 2 Mn at 1.90–2.08 Å, 4 La at 2.46–3.21 Å
O ×2 at 0.7857 0.9773 0.0114; neighbours 2 Mn at 1.93–1.96 Å, 4 La at 2.45–3.30 Å
O ×2 at 0.1305 0.4496 0.7021; neighbours 2 Mn at 1.93 Å, 4 La at 2.43–3.25 Å
Volume 463.4 Å³ per formula unit, formation energy -116.25 eV per formula unit

---

La14Mn16O45
Space group P1 (No. 1), 75 atoms in the conventional cell
Cell: a = 5.519 Å, b = 5.530 Å, c = 30.746 Å, α = 89.05 °, β = 89.38 °, γ = 87.63 °
La: neighbours 8 to 12 O at 2.36–3.34 Å
Mn: neighbours 4 to 6 O at 1.82–2.21 Å
O: neighbours 2 Mn at 1.82–2.21 Å, 2 to 4 La at 2.36–3.34 Å
Volume 937.4 Å³ per formula unit, formation energy -214.08 eV per formula unit

---

La3Mn3O10
Space group P1 (No. 1), 48 atoms in the conventional cell
Cell: a = 5.368 Å, b = 5.372 Å, c = 22.519 Å, α = 83.56 °, β = 83.16 °, γ = 60.89 °
La ×1 at 0.7415 0.7494 0.7478; neighbours 12 O at 2.44–3.18 Å
La ×1 at 0.9558 0.9554 0.1425; neighbours 12 O at 2.39–3.28 Å
La ×1 at 0.5517 0.5493 0.3612; neighbours 12 O at 2.45–3.20 Å
La ×1 at 0.6549 0.6539 0.0430; neighbours 12 O at 2.49–3.11 Å
La ×1 at 0.3511 0.3421 0.9590; neighbours 12 O at 2.48–3.19 Å
La ×1 at 0.0508 0.0389 0.8592; neighbours 12 O at 2.37–3.27 Å
La ×1 at 0.4383 0.4544 0.6453; neighbours 12 O at 2.42–3.05 Å
La ×1 at 0.1410 0.1585 0.5395; neighbours 12 O at 2.43–3.16 Å
La ×1 at 0.2590 0.2504 0.2527; neighbours 12 O at 2.43–3.16 Å
Mn ×1 at 0.7039 0.6927 0.8999; neighbours 6 O at 1.80–2.01 Å
Mn ×1 at 0.7944 0.8005 0.5964; neighbours 6 O at 1.85–2.01 Å
Mn ×1 at 0.9130 0.8967 0.3016; neighbours 6 O at 1.85–2.02 Å
Mn ×1 at 0.6066 0.6013 0.2011; neighbours 6 O at 1.89–1.92 Å
Mn ×1 at 0.3995 0.3953 0.8004; neighbours 6 O at 1.88–1.93 Å
Mn ×1 at 0.4915 0.5085 0.4976; neighbours 6 O at 1.87–2.01 Å
Mn ×1 at 0.0875 0.1024 0.6998; neighbours 6 O at 1.92–2.04 Å
Mn ×1 at 0.1957 0.2047 0.4017; neighbours 6 O at 1.89–2.07 Å
Mn ×1 at 0.3030 0.3018 0.1009; neighbours 6 O at 1.80–2.00 Å
O ×1 at 0.8475 0.3701 0.4546; neighbours 2 Mn at 1.87–1.95 Å, 2 La at 2.43–2.59 Å
O ×1 at 0.8213 0.7171 0.2416; neighbours 2 Mn at 1.90–1.98 Å, 4 La at 2.48–3.16 Å
O ×1 at 0.8000 0.8791 0.9472; neighbours 1 Mn at 1.81 Å, 4 La at 2.50–2.98 Å
O ×1 at 0.0188 0.0998 0.3452; neighbours 2 Mn at 1.86–1.95 Å, 3 La at 2.52–2.97 Å
O ×1 at 0.9016 0.4732 0.1384; neighbours 2 Mn at 1.90–2.00 Å, 4 La at 2.50–3.16 Å
O ×1 at 0.8317 0.3784 0.9512; neighbours 1 Mn at 1.81 Å, 4 La at 2.49–2.72 Å
O ×1 at 0.5792 0.0147 0.8383; neighbours 2 Mn at 1.93–1.98 Å, 4 La at 2.44–3.19 Å
O ×1 at 0.9343 0.4431 0.6423; neighbours 2 Mn at 1.91–1.99 Å, 4 La at 2.63–2.84 Å
O ×1 at 0.6466 0.1743 0.5581; neighbours 2 Mn at 1.91–2.01 Å, 3 La at 2.42–2.84 Å
O ×1 at 0.7879 0.2267 0.2392; neighbours 2 Mn at 1.91–2.02 Å, 4 La at 2.58–3.20 Å
O ×1 at 0.6198 0.4964 0.8424; neighbours 2 Mn at 1.90–1.97 Å, 4 La at 2.45–3.07 Å
O ×1 at 0.4627 0.9525 0.6587; neighbours 2 Mn at 1.93–2.01 Å, 4 La at 2.47–3.16 Å
O ×1 at 0.3808 0.3213 0.4498; neighbours 2 Mn at 1.87–1.89 Å, 2 La at 2.54–2.57 Å
O ×1 at 0.3116 0.7322 0.2631; neighbours 2 Mn at 1.89–2.00 Å, 4 La at 2.54–3.28 Å
O ×1 at 0.6525 0.1613 0.0615; neighbours 1 Mn at 1.80 Å, 4 La at 2.39–2.80 Å
O ×1 at 0.3542 0.8335 0.9391; neighbours 1 Mn at 1.80 Å, 4 La at 2.37–2.81 Å
O ×1 at 0.7015 0.2632 0.7382; neighbours 2 Mn at 1.91–1.95 Å, 4 La at 2.50–3.27 Å
O ×1 at 0.5800 0.6940 0.5559; neighbours 2 Mn at 1.87–1.96 Å, 3 La at 2.49–3.00 Å
O ×1 at 0.5440 0.0473 0.3390; neighbours 2 Mn at 1.87–2.07 Å, 3 La at 2.43–2.82 Å
O ×1 at 0.3916 0.4934 0.1587; neighbours 2 Mn at 1.90–1.98 Å, 4 La at 2.47–3.06 Å
O ×1 at 0.2288 0.7631 0.7615; neighbours 2 Mn at 1.89–2.04 Å, 4 La at 2.61–3.05 Å
O ×1 at 0.3355 0.8429 0.4480; neighbours 2 Mn at 1.87–1.93 Å, 2 La at 2.45–2.60 Å
O ×1 at 0.4247 0.9732 0.1608; neighbours 2 Mn at 1.92–1.98 Å, 4 La at 2.50–3.11 Å
O ×1 at 0.0581 0.5555 0.3480; neighbours 2 Mn at 1.85–1.98 Å, 3 La at 2.64–2.71 Å
O ×1 at 0.1765 0.6183 0.0500; neighbours 1 Mn at 1.81 Å, 4 La at 2.48–2.73 Å
O ×1 at 0.1058 0.5198 0.8623; neighbours 2 Mn at 1.88–2.01 Å, 4 La at 2.53–3.18 Å
O ×1 at 0.9844 0.9030 0.6504; neighbours 2 Mn at 1.92–1.95 Å, 4 La at 2.46–2.99 Å
O ×1 at 0.2056 0.1205 0.0525; neighbours 1 Mn at 1.81 Å, 4 La at 2.50–2.96 Å
O ×1 at 0.1869 0.2938 0.7546; neighbours 2 Mn at 1.92–1.96 Å, 4 La at 2.46–2.99 Å
O ×1 at 0.1364 0.6318 0.5498; neighbours 2 Mn at 1.85–1.97 Å, 3 La at 2.57–2.82 Å
Volume 187.4 Å³ per formula unit, formation energy -45.69 eV per formula unit

---

La17Mn18O54
Space group P1 (No. 1), 89 atoms in the conventional cell
Cell: a = 9.503 Å, b = 9.541 Å, c = 12.207 Å, α = 82.49 °, β = 74.18 °, γ = 80.37 °
La: neighbours 12 O at 2.42–3.21 Å
Mn: neighbours 6 O at 1.92–2.00 Å
O: neighbours 2 Mn at 1.92–2.00 Å, 3 to 4 La at 2.42–3.21 Å
Volume 1045.7 Å³ per formula unit, formation energy -261.55 eV per formula unit

---

La4Mn4O11
Space group Pc (No. 7), 38 atoms in the conventional cell
Cell: a = 7.831 Å, b = 7.856 Å, c = 11.101 Å, β = 133.07 °
La ×2 at 0.0470 0.9901 0.0116; neighbours 9 O at 2.35–3.40 Å
La ×2 at 0.5566 0.9919 0.0330; neighbours 10 O at 2.37–3.36 Å
La ×2 at 0.9335 0.4904 0.4681; neighbours 9 O at 2.42–3.28 Å
La ×2 at 0.4594 0.5132 0.4836; neighbours 10 O at 2.37–3.37 Å
Mn ×2 at 0.5016 0.2437 0.2510; neighbours 5 O at 1.89–2.03 Å
Mn ×2 at 0.4995 0.7500 0.2498; neighbours 6 O at 2.12–2.15 Å
Mn ×2 at 0.0013 0.2499 0.2506; neighbours 5 O at 2.01–2.12 Å
Mn ×2 at 0.0030 0.7507 0.2499; neighbours 6 O at 1.91–2.31 Å
O ×2 at 0.3069 0.2015 0.0200; neighbours 2 Mn at 1.92–2.25 Å, 3 La at 2.48–2.70 Å
O ×2 at 0.2999 0.7856 0.9923; neighbours 2 Mn at 2.04–2.14 Å, 3 La at 2.37–2.69 Å
O ×2 at 0.4598 0.0138 0.2774; neighbours 2 Mn at 1.89–2.15 Å, 4 La at 2.39–3.40 Å
O ×2 at 0.5028 0.4814 0.2168; neighbours 2 Mn at 1.91–2.15 Å, 4 La at 2.37–3.28 Å
O ×2 at 0.6677 0.2944 0.4765; neighbours 2 Mn at 1.92–2.31 Å, 3 La at 2.41–2.64 Å
O ×2 at 0.7335 0.6994 0.5063; neighbours 2 Mn at 2.04–2.12 Å, 3 La at 2.46–2.91 Å
O ×2 at 0.8025 0.2127 0.3022; neighbours 2 Mn at 2.01 Å, 4 La at 2.35–3.37 Å
O ×2 at 0.8077 0.7929 0.2934; neighbours 2 Mn at 1.92–2.14 Å, 3 La at 2.47–2.79 Å
O ×2 at 0.9819 0.9883 0.1942; neighbours 2 Mn at 1.94–2.12 Å, 4 La at 2.40–3.36 Å
O ×2 at 0.0273 0.5124 0.3016; neighbours 2 Mn at 1.93–2.11 Å, 4 La at 2.42–3.29 Å
O ×2 at 0.1901 0.7011 0.2016; neighbours 2 Mn at 1.91–2.13 Å, 3 La at 2.43–2.76 Å
Volume 249.5 Å³ per formula unit, formation energy -55.83 eV per formula unit

---

LaMn2O5
Space group Pbam (No. 55), 32 atoms in the conventional cell
Cell: a = 7.643 Å, b = 8.690 Å, c = 5.710 Å
La ×4 at 0.8541 0.6735 0.5000; neighbours 8 O at 2.41–2.56 Å
Mn ×4 at 0.5902 0.8524 0.0000; neighbours 5 O at 1.90–2.11 Å
Mn ×4 at 0.0000 0.0000 0.7595; neighbours 6 O at 1.88–1.94 Å, 1 Mn at 2.75 Å
O ×8 at 0.4067 0.2942 0.7532; neighbours 2 Mn at 1.90–1.93 Å, 2 La at 2.48–2.56 Å
O ×4 at 0.8476 0.9392 0.0000; neighbours 3 Mn at 1.88–2.11 Å
O ×4 at 0.5000 0.0000 0.7797; neighbours 2 Mn at 1.92 Å, 2 La at 2.46 Å
O ×4 at 0.6530 0.4507 0.5000; neighbours 2 Mn at 1.94 Å, 2 La at 2.41–2.47 Å
Volume 94.8 Å³ per formula unit, formation energy -21.04 eV per formula unit

* * *

Crystal structure

### NaLaMn4O12
Space group P1 (No. 1), 18 atoms in the conventional cell
Cell: a = 5.160 Å, b = 5.535 Å, c = 8.296 Å, α = 87.50 °, β = 87.18 °, γ = 69.26 °
Na ×1; neighbours 7 O at 2.37–3.01 Å
La ×1; neighbours 10 O at 2.46–3.14 Å
Mn ×1; neighbours 6 O at 1.70–2.36 Å
Mn ×1; neighbours 5 O at 1.63–1.98 Å
Mn ×1; neighbours 6 O at 1.61–2.52 Å
Mn ×1; neighbours 4 O at 1.62–1.68 Å
O ×1; neighbours 2 Mn at 1.62–2.36 Å, 1 La at 2.82 Å
O ×1; neighbours 1 Mn at 1.70 Å, 1 Na at 2.37 Å, 1 La at 2.53 Å
O ×1; neighbours 2 Mn at 1.79–1.95 Å, 1 Na at 2.46 Å, 1 La at 2.54 Å
O ×1; neighbours 2 Mn at 1.82–1.87 Å, 1 La at 2.50 Å
O ×1; neighbours 2 Mn at 1.68–1.86 Å, 1 Na at 2.45 Å
O ×1; neighbours 2 Mn at 1.68–1.85 Å, 1 Na at 2.46 Å
O ×1; neighbours 2 Mn at 1.82–1.98 Å, 1 Na at 2.46 Å, 1 La at 2.46 Å
O ×1; neighbours 2 Mn at 1.84–1.87 Å, 1 La at 2.51 Å
O ×1; neighbours 1 Mn at 1.73 Å, 2 La at 2.50–2.89 Å
O ×1; neighbours 2 Mn at 1.63–2.19 Å, 1 Na at 3.01 Å
O ×1; neighbours 2 Mn at 1.64–2.52 Å, 2 La at 2.60–3.14 Å
O ×1; neighbours 1 Mn at 1.61 Å, 1 Na at 2.68 Å
Volume 221.3 Å³ per formula unit, formation energy -30.60 eV per formula unit